Relaxed crystal structure (calculated, ±0.03 eV/atom)

### TbFe3B4O12
Space group P3_121 (No. 152), 60 atoms in the conventional cell
Cell: a = 9.506 Å, c = 7.523 Å
Tb ×3 at 0.0000 0.3350 0.1667; neighbours 10 O at 2.32–3.15 Å
Fe ×6 at 0.4508 0.7874 0.1548; neighbours 6 O at 1.96–2.06 Å
Fe ×3 at 0.0000 0.8851 0.1667; neighbours 6 O at 1.96–2.03 Å
B ×3 at 0.7775 0.0000 0.3333; neighbours 3 O at 1.37 Å
B ×6 at 0.8754 0.5521 0.3489; neighbours 3 O at 1.36 Å
B ×3 at 0.6683 0.6683 0.0000; neighbours 3 O at 1.37 Å
O ×3 at 0.0000 0.9216 0.6667; neighbours 1 B at 1.37 Å, 2 Fe at 2.03 Å, 2 Tb at 3.15 Å
O ×6 at 0.4198 0.7230 0.6251; neighbours 1 B at 1.38 Å, 2 Fe at 2.04–2.06 Å, 1 Tb at 2.81 Å
O ×6 at 0.8791 0.6963 0.3218; neighbours 1 B at 1.37 Å, 1 Fe at 1.96 Å, 1 Tb at 2.33 Å
O ×6 at 0.8525 0.6369 0.6858; neighbours 1 B at 1.38 Å, 1 Fe at 1.96 Å, 1 Tb at 2.38 Å
O ×6 at 0.4752 0.1455 0.3429; neighbours 1 B at 1.38 Å, 2 Fe at 2.01 Å
O ×3 at 0.1875 0.0000 0.3333; neighbours 1 B at 1.37 Å, 2 Fe at 2.00 Å
O ×6 at 0.4748 0.4661 0.3137; neighbours 1 B at 1.36 Å, 1 Fe at 1.98 Å, 1 Tb at 2.32 Å
Volume 196.2 Å³ per formula unit, formation energy -2.514 eV/atom